Crystal structures (computed, ±0.07 eV per atom)

### Fe2O3F
Space group P1 (No. 1), 30 atoms in the conventional cell
Cell: a = 4.558 Å, b = 5.425 Å, c = 12.588 Å, α = 100.76 °, β = 90.75 °, γ = 90.58 °
Fe ×1 at 0.5246 0.5131 0.0104
Fe ×1 at 0.4644 0.8941 0.5914
Fe ×1 at 0.4943 0.7022 0.8007
Fe ×1 at 0.5258 0.0923 0.3950
Fe ×1 at 0.5048 0.2920 0.1998
Fe ×1 at 0.9810 0.4090 0.6076
Fe ×1 at 0.0162 0.7910 0.1983
Fe ×1 at 0.9883 0.2055 0.8017
Fe ×1 at 0.9705 0.6234 0.4082
Fe ×1 at 0.0233 0.9830 0.9900
O ×1 at 0.7877 0.4476 0.7451
O ×1 at 0.8090 0.8555 0.3339
O ×1 at 0.8100 0.2537 0.9317
O ×1 at 0.7982 0.6507 0.5457
O ×1 at 0.6967 0.7589 0.9386
O ×1 at 0.6965 0.1589 0.5328
O ×1 at 0.6968 0.3478 0.3364
O ×1 at 0.7127 0.5384 0.1479
O ×1 at 0.2870 0.6393 0.6598
O ×1 at 0.3173 0.0485 0.2612
O ×1 at 0.3158 0.2406 0.0696
O ×1 at 0.3035 0.8567 0.4521
O ×1 at 0.1992 0.9570 0.8515
O ×1 at 0.2034 0.7390 0.0622
O ×1 at 0.1732 0.1576 0.6654
F ×1 at 0.8099 0.0476 0.1364
F ×1 at 0.6892 0.9536 0.7325
F ×1 at 0.2943 0.4511 0.8667
F ×1 at 0.1984 0.3519 0.4596
F ×1 at 0.2078 0.5401 0.2678
Volume 61.1 Å³ per formula unit, formation energy -9.78 eV per formula unit

### PaSi3
Space group P6_3/mmc (No. 194), 8 atoms in the conventional cell
Cell: a = 5.847 Å, c = 4.535 Å
Pa ×2 at 0.3333 0.6667 0.7500
Si ×6 at 0.1445 0.2889 0.2500
Volume 67.1 Å³ per formula unit, formation energy -1.53 eV per formula unit

### Na2HF4
Space group P2/m (No. 10), 7 atoms in the conventional cell
Cell: a = 4.605 Å, b = 3.486 Å, c = 5.982 Å, β = 110.92 °
Na ×1 at 0.0000 0.0000 0.5000
Na ×1 at 0.5000 0.5000 0.0000
H ×1 at 0.5000 0.5000 0.5000
F ×2 at 0.1419 0.0000 0.9187
F ×2 at 0.6646 0.5000 0.3995
Volume 89.7 Å³ per formula unit, formation energy -14.84 eV per formula unit

### Lu3Co11B4
Space group P6/mmm (No. 191), 18 atoms in the conventional cell
Cell: a = 4.977 Å, c = 9.756 Å
Lu ×1 at 0.0000 0.0000 0.0000
Lu ×2 at 0.0000 0.0000 0.6576
Co ×2 at 0.6667 0.3333 0.0000
Co ×3 at 0.5000 0.5000 0.5000
Co ×6 at 0.5000 0.5000 0.7992
B ×4 at 0.6667 0.3333 0.6501
Volume 209.2 Å³ per formula unit, formation energy -6.45 eV per formula unit


Crystal structure (±0.03 eV per atom)

Sr2CdWO6
Space group P2_1/c (No. 14), 20 atoms in the conventional cell
Cell: a = 5.705 Å, b = 5.822 Å, c = 9.901 Å, β = 125.18 °
Sr ×4 at 0.7577 0.0437 0.2486
Cd ×2 at 0.5000 0.0000 0.5000
W ×2 at 0.0000 0.5000 0.5000
O ×4 at 0.1372 0.7695 0.4538
O ×4 at 0.2321 0.3126 0.4611
O ×4 at 0.3100 0.9741 0.2289
Volume 134.4 Å³ per formula unit, formation energy -26.49 eV per formula unit